# Crystal structure (computed, from a machine-learned potential, ±3 kJ/mol per atom)

Na8MgMn2O8
Space group P1 (No. 1), 19 atoms in the conventional cell
Cell: a = 5.775 Å, b = 5.827 Å, c = 8.623 Å, α = 71.48 °, β = 77.22 °, γ = 70.82 °
Na ×1 at 0.9966 0.4504 0.1344; neighbours 5 O at 2.35–2.51 Å
Na ×1 at 0.4785 0.9472 0.1719; neighbours 6 O at 2.42–2.72 Å
Na ×1 at 0.4730 0.3592 0.3090; neighbours 5 O at 2.26–2.70 Å
Na ×1 at 0.0143 0.7923 0.3686; neighbours 4 O at 2.32–2.47 Å
Na ×1 at 0.9667 0.3096 0.5374; neighbours 4 O at 2.16–2.95 Å
Na ×1 at 0.3669 0.0583 0.6813; neighbours 4 O at 2.26–2.40 Å
Na ×1 at 0.0211 0.6026 0.7637; neighbours 4 O at 2.30–2.46 Å
Na ×1 at 0.5601 0.2477 0.8523; neighbours 4 O at 2.15–2.33 Å
Mg ×1 at 0.5683 0.6309 0.9622; neighbours 4 O at 1.99–2.04 Å
Mn ×1 at 0.4662 0.6743 0.5186; neighbours 4 O at 1.82–2.02 Å
Mn ×1 at 0.9906 0.9988 0.0138; neighbours 4 O at 1.81–1.95 Å
O ×1 at 0.7109 0.2600 0.0757; neighbours 1 Mn at 1.93 Å, 1 Mg at 2.04 Å, 4 Na at 2.29–2.48 Å
O ×1 at 0.2481 0.7105 0.1054; neighbours 1 Mn at 1.92 Å, 1 Mg at 1.99 Å, 4 Na at 2.35–2.47 Å
O ×1 at 0.2416 0.9952 0.4565; neighbours 1 Mn at 1.88 Å, 5 Na at 2.18–2.70 Å
O ×1 at 0.7291 0.5801 0.3604; neighbours 1 Mn at 1.87 Å, 5 Na at 2.16–2.47 Å
O ×1 at 0.2729 0.4700 0.5428; neighbours 1 Mn at 1.82 Å, 5 Na at 2.26–2.32 Å
O ×1 at 0.5988 0.6465 0.7237; neighbours 1 Mg at 2.00 Å, 1 Mn at 2.02 Å, 4 Na at 2.29–2.95 Å
O ×1 at 0.1930 0.2015 0.9254; neighbours 1 Mn at 1.81 Å, 5 Na at 2.15–2.72 Å
O ×1 at 0.7948 0.8339 0.9520; neighbours 1 Mn at 1.95 Å, 1 Mg at 2.00 Å, 4 Na at 2.33–2.42 Å
Volume 257.7 Å³ per formula unit, formation energy -3257 kJ/mol

### SrCuLuS3
Space group Cmcm (No. 63), 24 atoms in the conventional cell
Cell: a = 3.879 Å, b = 12.882 Å, c = 9.931 Å
Sr ×4; neighbours 8 S at 2.95–3.42 Å
Lu ×4; neighbours 6 S at 2.67–2.69 Å
Cu ×4; neighbours 4 S at 2.32–2.36 Å
S ×4; neighbours 2 Cu at 2.36 Å, 2 Lu at 2.67 Å, 2 Sr at 2.95 Å
S ×8; neighbours 1 Cu at 2.32 Å, 2 Lu at 2.69 Å, 3 Sr at 3.07–3.42 Å
Volume 124.1 Å³ per formula unit, formation energy -1139 kJ/mol